# Relaxed crystal structure (computed, ±3 kJ/mol per atom)

PdLaO4
Space group R-3m (No. 166), 18 atoms in the conventional cell
Cell: a = 3.824 Å, c = 17.751 Å
La ×3 at 0.6667 0.3333 0.3333; neighbours 8 O at 2.42–2.79 Å
Pd ×3 at 0.0000 0.0000 0.5000; neighbours 8 O at 1.97–2.21 Å
O ×6 at 0.0000 0.0000 0.6111; neighbours 1 Pd at 1.97 Å, 3 La at 2.42 Å
O ×6 at 0.6667 0.3333 0.4904; neighbours 3 Pd at 2.21 Å, 1 La at 2.79 Å
Volume 74.9 Å³ per formula unit, formation energy -874 kJ/mol

---

# Relaxed crystal structure (±0.03 eV/atom)

### Pd2LaO4
Space group I4_1/a (No. 88), 28 atoms in the conventional cell
Cell: a = 5.895 Å, c = 10.227 Å
La ×4; neighbours 8 O at 2.46–2.53 Å
Pd ×8; neighbours 4 O at 2.00 Å
O ×16; neighbours 2 Pd at 2.00 Å, 2 La at 2.46–2.53 Å
Volume 88.8 Å³ per formula unit, formation energy -1.742 eV/atom
Same arrangement of atoms: Co2YO4, Pd2PrO4, Pd2PbO4, Pd2YO4